## Relaxed crystal structures (calculated, ±0.03 eV/atom)

### NaSr3BiO6
Space group R-3c (No. 167), 66 atoms in the conventional cell
Cell: a = 9.879 Å, c = 11.689 Å
Na ×6 at 0.0000 0.0000 0.2500
Sr ×18 at 0.3333 0.0184 0.4167
Bi ×6 at 0.6667 0.3333 0.3333
O ×36 at 0.9712 0.1575 0.6027
Volume 164.6 Å³ per formula unit, formation energy -2.394 eV/atom
Same arrangement of atoms: LiCa3OsO6, LiSr3NbO6, K3NaMnCl6, Ca3ZnMnO6

### NaSrTbBiO6
Space group F-43m (No. 216), 40 atoms in the conventional cell
Cell: a = 8.321 Å
Na ×4 at 0.7500 0.7500 0.7500
Sr ×4 at 0.7500 0.7500 0.2500
Tb ×4 at 0.5000 0.5000 0.0000
Bi ×4 at 0.0000 0.5000 0.0000
O ×24 at 0.7465 0.0000 0.0000
Volume 144.0 Å³ per formula unit, formation energy -2.252 eV/atom
Same arrangement of atoms: KNiLaCeO6, BaCaLaSbO6, SrZrSnVO6, NaSrDyFeO6